Relaxed crystal structures (calculated, ±5 kJ/mol per atom)

### Pd3In7
Space group Im-3m (No. 229), 40 atoms in the conventional cell
Cell: a = 9.365 Å
In ×12 at 0.5000 0.2500 0.0000
In ×16 at 0.6623 0.3377 0.3377
Pd ×12 at 0.0000 0.6523 0.0000
Volume 205.4 Å³ per formula unit, formation energy -471 kJ/mol
Same arrangement of atoms: Os3Sn7, Pt3In7, Ir3Sn7, Ru3Sn7

---

### TbVB4
Space group Pbam (No. 55), 24 atoms in the conventional cell
Cell: a = 5.989 Å, b = 11.598 Å, c = 3.450 Å
Tb ×4 at 0.1246 0.6513 0.0000
V ×4 at 0.1274 0.9170 0.0000
B ×4 at 0.4766 0.6921 0.5000
B ×4 at 0.2860 0.8144 0.5000
B ×4 at 0.3644 0.9674 0.5000
B ×4 at 0.3856 0.5472 0.5000
Volume 59.9 Å³ per formula unit, formation energy -429 kJ/mol

---

### CN2S
Space group Pnma (No. 62), 16 atoms in the conventional cell
Cell: a = 6.206 Å, b = 6.333 Å, c = 4.821 Å
C ×4 at 0.0062 0.7500 0.6708
S ×4 at 0.7384 0.7500 0.5265
N ×8 at 0.1025 0.9261 0.7613
Volume 47.4 Å³ per formula unit, formation energy 409 kJ/mol

---

### Li7CoMn4O12
Space group P1 (No. 1), 24 atoms in the conventional cell
Cell: a = 5.826 Å, b = 6.403 Å, c = 6.440 Å, α = 71.43 °, β = 63.87 °, γ = 76.46 °
Li ×1 at 0.5748 0.3407 0.1669
Li ×1 at 0.9213 0.6622 0.8343
Li ×1 at 0.2451 0.9934 0.4903
Li ×1 at 0.0893 0.3435 0.1699
Li ×1 at 0.4170 0.6665 0.8317
Li ×1 at 0.7483 0.9928 0.5054
Li ×1 at 0.1661 0.6653 0.3341
Mn ×1 at 0.0036 0.9981 0.0000
Mn ×1 at 0.6597 0.6682 0.3386
Mn ×1 at 0.4944 0.9975 0.0036
Mn ×1 at 0.8402 0.3364 0.6601
Co ×1 at 0.3318 0.3388 0.6580
O ×1 at 0.9448 0.3196 0.9064
O ×1 at 0.3208 0.6660 0.5676
O ×1 at 0.6107 0.9843 0.2503
O ×1 at 0.4838 0.3145 0.9071
O ×1 at 0.7864 0.6471 0.5767
O ×1 at 0.1473 0.0069 0.2153
O ×1 at 0.1774 0.3253 0.4412
O ×1 at 0.5482 0.6840 0.0957
O ×1 at 0.8572 0.0135 0.7677
O ×1 at 0.7220 0.3522 0.4180
O ×1 at 0.0128 0.6863 0.0949
O ×1 at 0.3970 0.9970 0.7663
Volume 203.2 Å³ per formula unit, formation energy -4859 kJ/mol


Relaxed crystal structure (±0.05 eV/atom)

BaMg2Si2
Space group I4/mmm (No. 139), 10 atoms in the conventional cell
Cell: a = 4.620 Å, c = 10.983 Å
Ba ×2 at 0.0000 0.0000 0.0000; neighbours 8 Si at 3.49 Å, 8 Mg at 3.59 Å, 4 Ba at 4.62 Å
Mg ×4 at 0.0000 0.5000 0.7500; neighbours 4 Si at 2.76 Å, 4 Mg at 3.27 Å, 4 Ba at 3.59 Å
Si ×4 at 0.0000 0.0000 0.6124; neighbours 1 Si at 2.47 Å, 4 Mg at 2.76 Å, 4 Ba at 3.49 Å
Volume 117.2 Å³ per formula unit, formation energy -0.409 eV/atom
Same arrangement of atoms: DyPd2P2, BaPt2In2, DyCu2Si2